Crystal structure (computed, ±3 kJ/mol per atom)

### ZnFeTiP3O12
Space group R3c (No. 161), 108 atoms in the conventional cell
Cell: a = 8.507 Å, c = 20.437 Å
Ti ×6 at 0.6667 0.3333 0.1888
Zn ×6 at 0.6667 0.3333 0.3355
Fe ×6 at 0.6667 0.3333 0.9776
P ×18 at 0.0384 0.6680 0.9158
O ×18 at 0.8693 0.3465 0.0221
O ×18 at 0.0186 0.8376 0.9249
O ×18 at 0.8501 0.5002 0.9094
O ×18 at 0.6696 0.5243 0.1439
Volume 213.5 Å³ per formula unit, formation energy -4330 kJ/mol
Same arrangement of atoms: MgCrTiP3O12, AgZnTiP3O12, CdFeSnP3O12, MnCrTiP3O12